## Mixtures of solids and their lowest-energy products at 0 K (computed, from a machine-learned potential)

TlCl + Na → Tl + NaCl   -210 ± 6 kJ/mol
CoF3 + 2 Ag → Ag2F + CoF2   -100 ± 11 kJ/mol
PdF4 + BF3: no products of lower energy found
PaBr5 + TaBr5: no products of lower energy found

3 Re2O7 + 14 Cr -> 6 Re + 7 Cr2O3   -42.22 ± 0.8 eV
2 SbI3 + 3 Sn -> 2 Sb + 3 SnI2   -2.04 ± 0.2 eV
10 RbF + 3 Tb -> 9 Rb + RbTb3F10   -1.30 ± 0.5 eV
2 VCl5 + 2 PCl5 -> Cl2 + 2 VPCl9   -0.87 ± 0.5 eV
ScN + GdN: no products of lower energy found
CoI2 + SrI2: no products of lower energy found

LaF3 + Zr: no products of lower energy found
AgI + Cs -> Ag + CsI   -2.96 ± 0.06 eV
TcF4 + 2 VF5 -> TcF6 + 2 VF4   -0.04 ± 0.12 eV
5 B2O3 + 10 Gd -> 2 GdB4 + 3 Gd2O3 + 2 GdBO3   -30.72 ± 0.7 eV
2 K2O + 8 Hg -> K2Hg7 + K2HgO2   -0.83 ± 0.3 eV
ErCl3 + Pd: no products of lower energy found
2 TiO2 + Er2O3 -> Er2Ti2O7   -0.86 ± 0.18 eV
Ho2O3 + Cr2O3 -> 2 HoCrO3   -0.70 ± 0.17 eV